Relaxed crystal structures (computed, machine-learned potential, ±0.05 eV per atom)

### BPO4
Space group P3_121 (No. 152), 18 atoms in the conventional cell
Cell: a = 4.444 Å, c = 9.884 Å
B ×3 at 0.4646 0.0000 0.8333; neighbours 4 O at 1.46 Å
P ×3 at 0.4639 0.0000 0.3333; neighbours 4 O at 1.52 Å
O ×6 at 0.7264 0.1320 0.2177; neighbours 1 B at 1.46 Å, 1 P at 1.53 Å
O ×6 at 0.2845 0.4041 0.6109; neighbours 1 B at 1.46 Å, 1 P at 1.52 Å
Volume 56.3 Å³ per formula unit, formation energy −15.58 eV per formula unit
Same arrangement of atoms: GaAsO4, FePO4, LiFeF4, AlAsO4

### LuTe
Space group Fm-3m (No. 225), 8 atoms in the conventional cell
Cell: a = 5.964 Å
Lu ×4 at 0.5000 0.5000 0.0000; neighbours 6 Te at 2.98 Å, 12 Lu at 4.22 Å
Te ×4 at 0.0000 0.5000 0.0000; neighbours 6 Lu at 2.98 Å
Volume 53.0 Å³ per formula unit, formation energy −2.57 eV per formula unit
Same arrangement of atoms: NdTe, YTe, MgCe, RbB

### LaNi2Sn2
Space group P4/nmm (No. 129), 10 atoms in the conventional cell, origin choice 2
Cell: a = 4.432 Å, c = 10.170 Å
La ×2 at 0.7500 0.7500 0.2422; neighbours 9 Ni at 3.31–3.92 Å, 9 Sn at 3.35–3.73 Å, 4 La at 4.43 Å
Ni ×2 at 0.7500 0.2500 0.0000; neighbours 4 Sn at 2.55 Å, 4 La at 3.31 Å
Ni ×2 at 0.7500 0.7500 0.6274; neighbours 5 Sn at 2.52–2.57 Å, 5 La at 3.40–3.92 Å
Sn ×2 at 0.7500 0.2500 0.5000; neighbours 4 Ni at 2.57 Å, 4 Sn at 3.13 Å, 4 La at 3.43 Å
Sn ×2 at 0.7500 0.7500 0.8753; neighbours 5 Ni at 2.52–2.55 Å, 5 La at 3.35–3.73 Å
Volume 99.9 Å³ per formula unit, formation energy −3.35 eV per formula unit
Same arrangement of atoms: SrAu2Ga2, NdNi2Bi2, SmAu2Al2, PrRh2As2

### ZnCdCr4S8
Space group F-43m (No. 216), 56 atoms in the conventional cell
Cell: a = 10.095 Å
Zn ×4 at 0.5000 0.0000 0.0000; neighbours 4 S at 2.36 Å
Cr ×16 at 0.8745 0.6255 0.6255; neighbours 6 S at 2.39–2.42 Å
Cd ×4 at 0.2500 0.2500 0.2500; neighbours 4 S at 2.45 Å
S ×16 at 0.1101 0.3899 0.3899; neighbours 3 Cr at 2.39 Å, 1 Cd at 2.45 Å
S ×16 at 0.6349 0.8651 0.8651; neighbours 1 Zn at 2.36 Å, 3 Cr at 2.42 Å
Volume 257.2 Å³ per formula unit, formation energy −13.34 eV per formula unit
Same arrangement of atoms: MgCr4FeO8, CoNi4FeS8, CuAlCr4S8, ZnNiFe4O8

### Sn13O10F6
Space group C2/c (No. 15), 116 atoms in the conventional cell
Cell: a = 14.869 Å, b = 7.107 Å, c = 22.018 Å, β = 94.94 °
Sn ×8 at 0.0965 0.3034 0.2970; neighbours 1 F at 2.03 Å, 2 O at 2.09–2.14 Å
Sn ×8 at 0.0397 0.7672 0.0198; neighbours 4 O at 2.20–2.30 Å
Sn ×8 at 0.1341 0.9632 0.4080; neighbours 4 O at 2.18–2.48 Å, 1 F at 2.79 Å
Sn ×8 at 0.0931 0.1186 0.1339; neighbours 3 O at 2.16–2.18 Å, 1 F at 2.40 Å
Sn ×8 at 0.2297 0.4176 0.4443; neighbours 4 O at 2.19–2.38 Å
Sn ×8 at 0.1710 0.6139 0.1549; neighbours 1 F at 2.07 Å, 2 O at 2.08–2.17 Å
Sn ×4 at 0.0000 0.8512 0.2500; neighbours 2 O at 2.12 Å, 2 F at 2.23 Å
O ×8 at 0.0052 0.0427 0.4413; neighbours 4 Sn at 2.18–2.26 Å
O ×8 at 0.0275 0.0532 0.3202; neighbours 4 Sn at 2.12–2.48 Å
O ×8 at 0.1683 0.1685 0.4823; neighbours 4 Sn at 2.19–2.22 Å
O ×8 at 0.1944 0.2021 0.3628; neighbours 4 Sn at 2.09–2.38 Å
O ×8 at 0.1380 0.8504 0.1016; neighbours 4 Sn at 2.08–2.34 Å
F ×8 at 0.0374 0.4184 0.3680; neighbours 1 Sn at 2.03 Å
F ×8 at 0.1347 0.9523 0.2269; neighbours 2 Sn at 2.23–2.40 Å
F ×8 at 0.1791 0.4969 0.0694; neighbours 2 Sn at 2.07–2.79 Å
Volume 579.5 Å³ per formula unit, formation energy −48.59 eV per formula unit

### IrN
Space group P4_2/mmc (No. 131), 4 atoms in the conventional cell
Cell: a = 2.704 Å, c = 6.000 Å
Ir ×2 at 0.0000 0.5000 0.5000; neighbours 4 N at 2.02 Å
N ×2 at 0.5000 0.5000 0.7500; neighbours 4 Ir at 2.02 Å
Volume 21.9 Å³ per formula unit, formation energy 1.44 eV per formula unit